## Co–S compounds (computed, from a machine-learned potential, ±3 kJ/mol per atom of the compound)

compound	S per Co	formation energy per Co (kJ/mol)	formation energy per S (kJ/mol)
CoS	1.00	−83	−83
Co3S4	1.33	−114	−86
Co2S3	1.50	−125	−83
CoS2	2.00	−144	−72